Crystal structures (calculated, ±3 kJ/mol per atom)

### Tb3InS6
Space group Pnnm (No. 58), 40 atoms in the conventional cell
Cell: a = 13.390 Å, b = 16.370 Å, c = 3.831 Å
Tb ×4 at 0.5411 0.7767 0.0000
Tb ×4 at 0.7518 0.6062 0.0000
Tb ×4 at 0.8122 0.8538 0.5000
In ×2 at 0.5000 0.5000 0.5000
In ×2 at 0.0000 0.5000 0.0000
S ×4 at 0.9052 0.5858 0.5000
S ×4 at 0.8079 0.9796 0.0000
S ×4 at 0.6134 0.8841 0.5000
S ×4 at 0.6828 0.7132 0.5000
S ×4 at 0.8893 0.7525 0.0000
S ×4 at 0.5215 0.6046 0.0000
Volume 210.0 Å³ per formula unit, formation energy -1922 kJ/mol

---

### InTi5S8
Space group C2/m (No. 12), 28 atoms in the conventional cell
Cell: a = 17.734 Å, b = 3.396 Å, c = 8.703 Å, β = 103.93 °
Ti ×2 at 0.5000 0.0000 0.5000
Ti ×4 at 0.2928 0.5000 0.1499
Ti ×4 at 0.1562 0.0000 0.4895
In ×2 at 0.0000 0.0000 0.0000
S ×4 at 0.1613 0.5000 0.0018
S ×4 at 0.2598 0.0000 0.3365
S ×4 at 0.0861 0.5000 0.3177
S ×4 at 0.4256 0.5000 0.3282
Volume 254.4 Å³ per formula unit, formation energy -1968 kJ/mol

---

### TlInS2
Space group I4/mcm (No. 140), 16 atoms in the conventional cell
Cell: a = 7.723 Å, c = 6.622 Å
Tl ×4 at 0.5000 0.5000 0.2500
In ×4 at 0.5000 0.0000 0.2500
S ×8 at 0.1694 0.6694 0.0000
Volume 98.7 Å³ per formula unit, formation energy -240 kJ/mol
Same arrangement of atoms: TlGaSe2, NaAlSe2, Hf2SiH, TlInSe2

---

### TlInS2
Space group R-3m (No. 166), 12 atoms in the conventional cell
Cell: a = 3.826 Å, c = 22.111 Å
Tl ×3 at 0.6667 0.3333 0.3333
In ×3 at 0.3333 0.6667 0.1667
S ×6 at 0.6667 0.3333 0.1020
Volume 93.4 Å³ per formula unit, formation energy -244 kJ/mol
Same arrangement of atoms: Ba2NCl, RbSmO2, LiCoF2, RbErSe2

---

Crystal structures (±0.7 kcal/mol per atom)

### TlIn3S5
Space group C2/m (No. 12), 36 atoms in the conventional cell
Cell: a = 20.211 Å, b = 3.829 Å, c = 12.750 Å, β = 121.33 °
Tl ×4 at 0.2627 0.5000 0.1994; neighbours 6 S at 3.11–3.53 Å
In ×4 at 0.6625 0.0000 0.4037; neighbours 6 S at 2.53–2.72 Å
In ×4 at 0.4494 0.0000 0.1895; neighbours 6 S at 2.45–3.12 Å
In ×2 at 0.5000 0.5000 0.5000; neighbours 6 S at 2.51–2.67 Å
In ×2 at 0.5000 0.5000 0.0000; neighbours 6 S at 2.58–2.71 Å
S ×4 at 0.4370 0.0000 0.8432; neighbours 4 In at 2.54–2.72 Å
S ×4 at 0.4279 0.5000 0.6112; neighbours 5 In at 2.51–3.12 Å
S ×4 at 0.2381 0.0000 0.3686; neighbours 3 In at 2.53–2.63 Å, 2 Tl at 3.11 Å
S ×4 at 0.4114 0.0000 0.3437; neighbours 3 In at 2.45–2.67 Å, 2 Tl at 3.21 Å
S ×4 at 0.6172 0.5000 0.9553; neighbours 3 In at 2.51–2.71 Å, 2 Tl at 3.53 Å
Volume 210.7 Å³ per formula unit, formation energy -146 kcal/mol

---

### TlIn5S8
Space group Cm (No. 8), 28 atoms in the conventional cell
Cell: a = 18.974 Å, b = 3.833 Å, c = 9.156 Å, β = 102.56 °
Tl ×2 at 0.0310 0.5000 0.4813; neighbours 6 S at 3.19–3.27 Å
In ×2 at 0.5001 0.5000 0.9994; neighbours 6 S at 2.60–2.63 Å
In ×2 at 0.2880 0.0000 0.6633; neighbours 6 S at 2.57–2.75 Å
In ×2 at 0.3591 0.0000 0.1023; neighbours 6 S at 2.42–3.27 Å
In ×2 at 0.1431 0.5000 0.8995; neighbours 6 S at 2.41–3.25 Å
In ×2 at 0.2172 0.5000 0.3350; neighbours 6 S at 2.53–2.80 Å
S ×2 at 0.0673 0.0000 0.7772; neighbours 3 In at 2.51–2.63 Å, 2 Tl at 3.27 Å
S ×2 at 0.1648 0.0000 0.4739; neighbours 3 In at 2.59–2.61 Å, 2 Tl at 3.19 Å
S ×2 at 0.2393 0.0000 0.1529; neighbours 5 In at 2.42–3.25 Å
S ×2 at 0.4144 0.0000 0.8786; neighbours 4 In at 2.50–2.75 Å
S ×2 at 0.0867 0.5000 0.1226; neighbours 4 In at 2.50–2.80 Å
S ×2 at 0.2620 0.5000 0.8457; neighbours 5 In at 2.41–3.27 Å
S ×2 at 0.3359 0.5000 0.5244; neighbours 3 In at 2.53–2.57 Å
S ×2 at 0.4344 0.5000 0.2238; neighbours 3 In at 2.50–2.62 Å, 2 Tl at 3.27 Å
Volume 325.0 Å³ per formula unit, formation energy -231 kcal/mol

---

### TlIn5S7
Space group P2_1/m (No. 11), 26 atoms in the conventional cell
Cell: a = 9.070 Å, b = 3.873 Å, c = 17.209 Å, β = 101.90 °
Tl ×2 at 0.5218 0.7500 0.2243; neighbours 7 S at 3.05–3.42 Å
In ×2 at 0.3546 0.7500 0.5466; neighbours 6 S at 2.59–2.67 Å
In ×2 at 0.9775 0.7500 0.8970; neighbours 6 S at 2.55–2.76 Å
In ×2 at 0.0705 0.2500 0.6234; neighbours 5 S at 2.52–3.28 Å, 1 In at 2.73 Å
In ×2 at 0.3279 0.2500 0.9676; neighbours 6 S at 2.50–2.79 Å
In ×2 at 0.1818 0.7500 0.3130; neighbours 4 S at 2.53–3.44 Å, 1 In at 2.73 Å
S ×2 at 0.5352 0.2500 0.0889; neighbours 3 In at 2.50–2.60 Å, 2 Tl at 3.05 Å
S ×2 at 0.1691 0.7500 0.0332; neighbours 5 In at 2.61–2.79 Å
S ×2 at 0.8339 0.7500 0.5041; neighbours 5 In at 2.52–3.28 Å
S ×2 at 0.4419 0.7500 0.4101; neighbours 4 In at 2.59–2.67 Å, 1 Tl at 3.42 Å
S ×2 at 0.2367 0.2500 0.2286; neighbours 3 In at 2.53–2.59 Å, 2 Tl at 3.24 Å
S ×2 at 0.7534 0.2500 0.3252; neighbours 3 In at 2.55–2.59 Å, 2 Tl at 3.11 Å
S ×2 at 0.1167 0.2500 0.8474; neighbours 4 In at 2.51–3.44 Å
Volume 295.7 Å³ per formula unit, formation energy -211 kcal/mol